Crystal structure (calculated, machine-learned potential, ±0.05 eV per atom)

PrBi3
Space group I4/mmm (No. 139), 8 atoms in the conventional cell
Cell: a = 4.641 Å, c = 11.007 Å
Pr ×2 at 0.5000 0.5000 0.5000
Bi ×4 at 0.5000 0.0000 0.7500
Bi ×2 at 0.5000 0.5000 0.0000
Volume 118.5 Å³ per formula unit, formation energy -2.44 eV per formula unit